Relaxed crystal structure (computed, from a machine-learned potential, ±0.05 eV per atom)

NaNdH2S2O9
Space group P3_121 (No. 152), 45 atoms in the conventional cell
Cell: a = 6.935 Å, c = 12.764 Å
Na ×3 at 0.5280 0.5280 0.5000; neighbours 8 O at 2.42–2.87 Å
Nd ×3 at 0.4349 0.0000 0.3333; neighbours 9 O at 2.44–2.52 Å
H ×6 at 0.0455 0.0988 0.3717; neighbours 1 O at 0.96 Å
S ×6 at 0.4546 0.0127 0.0891; neighbours 4 O at 1.47–1.48 Å
O ×6 at 0.4909 0.3577 0.8287; neighbours 1 S at 1.47 Å, 1 Na at 2.42 Å, 1 Nd at 2.52 Å
O ×3 at 0.0000 0.0800 0.6667; neighbours 2 H at 0.96 Å, 1 Nd at 2.46 Å
O ×6 at 0.6114 0.7408 0.8223; neighbours 1 S at 1.48 Å, 1 Na at 2.43 Å, 1 Nd at 2.52 Å
O ×6 at 0.4098 0.1665 0.0287; neighbours 1 S at 1.47 Å, 1 Nd at 2.44 Å, 1 Na at 2.87 Å
O ×6 at 0.3807 0.5026 0.6809; neighbours 1 S at 1.47 Å, 1 Nd at 2.45 Å, 1 Na at 2.50 Å
Volume 177.2 Å³ per formula unit, formation energy -31.60 eV per formula unit